Crystal structures (calculated, from a machine-learned potential, ±0.03 eV per atom)

### Ca2CrSbO6
Space group P2_1/m (No. 11), 20 atoms in the conventional cell
Cell: a = 5.368 Å, b = 7.696 Å, c = 5.505 Å, β = 90.04 °
Ca ×2 at 0.0149 0.7500 0.9376; neighbours 9 O at 2.32–3.14 Å
Ca ×2 at 0.4943 0.7500 0.4596; neighbours 9 O at 2.30–3.11 Å
Cr ×2 at 0.0000 0.0000 0.5000; neighbours 6 O at 1.98–2.02 Å
Sb ×2 at 0.5000 0.5000 0.0000; neighbours 6 O at 1.95–1.99 Å
O ×2 at 0.4067 0.2500 0.9730; neighbours 2 Sb at 1.99 Å, 3 Ca at 2.32–3.14 Å
O ×2 at 0.9182 0.7500 0.5243; neighbours 2 Cr at 1.98 Å, 3 Ca at 2.30–3.11 Å
O ×4 at 0.7929 0.4543 0.8003; neighbours 1 Sb at 1.95 Å, 1 Cr at 2.02 Å, 3 Ca at 2.37–2.68 Å
O ×4 at 0.6976 0.0462 0.2906; neighbours 1 Sb at 1.95 Å, 1 Cr at 2.02 Å, 3 Ca at 2.33–2.69 Å
Volume 113.7 Å³ per formula unit, formation energy -26.15 eV per formula unit

---

### Li2Ni2TiO5
Space group P-1 (No. 2), 20 atoms in the conventional cell
Cell: a = 4.068 Å, b = 5.818 Å, c = 7.714 Å, α = 101.96 °, β = 105.20 °, γ = 90.09 °
Li ×1 at 0.5000 0.0000 0.0000; neighbours 6 O at 2.03–2.07 Å
Li ×2 at 0.6892 0.6166 0.3869; neighbours 6 O at 1.94–2.27 Å
Li ×1 at 0.5000 0.5000 0.0000; neighbours 6 O at 2.03–2.13 Å
Ti ×2 at 0.9220 0.6857 0.7928; neighbours 6 O at 1.83–2.18 Å
Ni ×2 at 0.7017 0.1050 0.4022; neighbours 6 O at 1.97–2.21 Å
Ni ×2 at 0.9016 0.1971 0.8044; neighbours 6 O at 2.03–2.08 Å
O ×2 at 0.1971 0.1144 0.3892; neighbours 1 Ti at 1.97 Å, 1 Li at 2.03 Å, 4 Ni at 2.03–2.21 Å
O ×2 at 0.3954 0.1858 0.7917; neighbours 3 Li at 1.94–2.13 Å, 3 Ni at 1.97–2.04 Å
O ×1 at 0.0000 0.0000 0.0000; neighbours 2 Li at 2.03 Å, 2 Ni at 2.04 Å, 2 Ti at 2.13 Å
O ×2 at 0.1930 0.5851 0.3841; neighbours 1 Ti at 1.83 Å, 3 Li at 2.02–2.27 Å, 2 Ni at 2.08–2.13 Å
O ×2 at 0.3884 0.6956 0.7983; neighbours 2 Ti at 1.89–2.18 Å, 3 Li at 2.03–2.07 Å, 1 Ni at 2.08 Å
O ×1 at 0.0000 0.5000 0.0000; neighbours 2 Ni at 2.03 Å, 2 Li at 2.03 Å, 2 Ti at 2.07 Å
Volume 86.0 Å³ per formula unit, formation energy -21.53 eV per formula unit

CoPb2ReO6
Space group Fm-3m (No. 225), 40 atoms in the conventional cell
Cell: a = 7.909 Å
Co ×4 at 0.0000 0.0000 0.5000; neighbours 6 O at 2.05 Å
Re ×4 at 0.5000 0.0000 0.5000; neighbours 6 O at 1.90 Å
Pb ×8 at 0.7500 0.7500 0.2500; neighbours 12 O at 2.80 Å
O ×24 at 0.7407 0.0000 0.5000; neighbours 1 Re at 1.90 Å, 1 Co at 2.05 Å, 4 Pb at 2.80 Å
Volume 123.7 Å³ per formula unit, formation energy -13.11 eV per formula unit
Same arrangement of atoms: K2NaInCl6, Cs2KAsCl6, Eu2ErTaO6, Ba2SmMoO6

---

Na6ZnZr3Si4S2O24
Space group P1 (No. 1), 120 atoms in the conventional cell
Cell: a = 9.015 Å, b = 9.043 Å, c = 22.582 Å, α = 89.46 °, β = 89.29 °, γ = 60.11 °
Na: neighbours 5 to 8 O at 2.22–3.01 Å
Zr: neighbours 6 O at 1.95–2.37 Å
Zn: neighbours 3 to 6 O at 1.88–2.20 Å
Si: neighbours 4 O at 1.58–1.65 Å
S: neighbours 4 O at 1.44–1.51 Å
O: neighbours 0 to 1 S at 1.44–1.51 Å, 0 to 1 Zn at 1.88–2.20 Å, 0 to 3 Na at 2.22–3.01 Å, 0 to 1 Si at 1.58–1.65 Å, 0 to 1 Zr at 1.95–2.37 Å
Volume 532.0 Å³ per formula unit, formation energy -108.51 eV per formula unit

---

Cs2CeO3
Space group P2_1 (No. 4), 24 atoms in the conventional cell
Cell: a = 6.668 Å, b = 14.119 Å, c = 7.378 Å, β = 116.83 °
Cs ×2 at 0.3637 0.0845 0.7366; neighbours 7 O at 2.91–3.46 Å
Cs ×2 at 0.6937 0.1383 0.3930; neighbours 7 O at 2.92–3.89 Å
Cs ×2 at 0.1962 0.3618 0.3930; neighbours 7 O at 2.92–3.90 Å
Cs ×2 at 0.8690 0.4157 0.7367; neighbours 7 O at 2.91–3.44 Å
Ce ×2 at 0.5031 0.3429 0.0050; neighbours 4 O at 2.02–2.19 Å
Ce ×2 at 0.0013 0.6572 0.9950; neighbours 4 O at 2.02–2.19 Å
O ×2 at 0.7054 0.2497 0.9154; neighbours 2 Ce at 2.19 Å, 4 Cs at 3.11–3.90 Å
O ×2 at 0.4088 0.4566 0.8181; neighbours 1 Ce at 2.02 Å, 5 Cs at 2.92–3.44 Å
O ×2 at 0.6626 0.3646 0.3091; neighbours 1 Ce at 2.03 Å, 5 Cs at 2.91–3.43 Å
O ×2 at 0.2122 0.2505 0.9290; neighbours 2 Ce at 2.19 Å, 4 Cs at 3.12–3.82 Å
O ×2 at 0.9094 0.0435 0.8181; neighbours 1 Ce at 2.02 Å, 5 Cs at 2.92–3.46 Å
O ×2 at 0.1452 0.1355 0.3092; neighbours 1 Ce at 2.03 Å, 5 Cs at 2.91–3.42 Å
Volume 155.0 Å³ per formula unit, formation energy -14.98 eV per formula unit

---

Na4AlSnSi2PO12
Space group Cc (No. 9), 84 atoms in the conventional cell
Cell: a = 15.157 Å, b = 8.883 Å, c = 8.781 Å, β = 125.17 °
Na ×4 at 0.1824 0.9304 0.6175; neighbours 8 O at 2.33–2.93 Å
Na ×4 at 0.0160 0.3788 0.2365; neighbours 7 O at 2.37–2.95 Å
Na ×4 at 0.3142 0.4432 0.8853; neighbours 8 O at 2.36–3.02 Å
Na ×4 at 0.2567 0.2503 0.5056; neighbours 6 O at 2.35–2.50 Å
Al ×4 at 0.3948 0.2633 0.3508; neighbours 6 O at 1.82–2.21 Å
Si ×4 at 0.9957 0.0438 0.2458; neighbours 4 O at 1.60–1.63 Å
Si ×4 at 0.1446 0.6076 0.5433; neighbours 4 O at 1.61–1.64 Å
Sn ×4 at 0.1041 0.2511 0.6499; neighbours 6 O at 1.96–2.09 Å
P ×4 at 0.3515 0.1015 0.9671; neighbours 4 O at 1.52–1.55 Å
O ×4 at 0.3440 0.1434 0.1272; neighbours 1 P at 1.52 Å, 1 Al at 1.96 Å, 1 Na at 2.49 Å
O ×4 at 0.4198 0.4380 0.2728; neighbours 1 Si at 1.60 Å, 1 Al at 1.82 Å, 2 Na at 2.55–2.80 Å
O ×4 at 0.5316 0.1768 0.4887; neighbours 1 Si at 1.61 Å, 1 Al at 1.86 Å, 2 Na at 2.37–2.93 Å
O ×4 at 0.1561 0.3751 0.8714; neighbours 1 Si at 1.62 Å, 1 Sn at 1.96 Å, 2 Na at 2.40–2.79 Å
O ×4 at 0.0793 0.0563 0.7280; neighbours 1 Si at 1.63 Å, 1 Sn at 1.98 Å, 2 Na at 2.53–2.83 Å
O ×4 at 0.9538 0.3339 0.4954; neighbours 1 P at 1.53 Å, 1 Sn at 2.00 Å, 2 Na at 2.95–3.02 Å
O ×4 at 0.2435 0.3125 0.2319; neighbours 1 Si at 1.62 Å, 1 Al at 1.95 Å, 3 Na at 2.33–2.45 Å
O ×4 at 0.4186 0.3489 0.5684; neighbours 1 Si at 1.61 Å, 1 Al at 1.89 Å, 3 Na at 2.35–2.44 Å
O ×4 at 0.3464 0.0688 0.4446; neighbours 1 P at 1.52 Å, 1 Al at 2.21 Å, 3 Na at 2.36–2.49 Å
O ×4 at 0.2624 0.1750 0.7794; neighbours 1 P at 1.55 Å, 1 Sn at 2.09 Å, 3 Na at 2.45–2.51 Å
O ×4 at 0.0803 0.1503 0.4238; neighbours 1 Si at 1.63 Å, 1 Sn at 2.01 Å, 3 Na at 2.43–2.50 Å
O ×4 at 0.1542 0.4241 0.5667; neighbours 1 Si at 1.64 Å, 1 Sn at 2.03 Å, 3 Na at 2.43–2.46 Å
Volume 241.6 Å³ per formula unit, formation energy -56.52 eV per formula unit

Solid-state reactions, energies at 0 K

WO3 + TeO3 = WTeO6   33 ± 20 kJ/mol
4 MoO3 + Tm2O3 = Tm2Mo4O15   -164 ± 30 kJ/mol

Crystal structures (±0.7 kcal/mol per atom)

### MgCoLa2O6
Space group P-1 (No. 2), 10 atoms in the conventional cell
Cell: a = 5.374 Å, b = 5.401 Å, c = 5.404 Å, α = 60.42 °, β = 61.05 °, γ = 61.05 °
La ×2 at 0.2494 0.2507 0.2481
Mg ×1 at 0.5000 0.5000 0.5000
Co ×1 at 0.0000 0.0000 0.0000
O ×2 at 0.8140 0.2464 0.7061
O ×2 at 0.7066 0.8131 0.2282
O ×2 at 0.2401 0.7122 0.8045
Volume 113.0 Å³ per formula unit, formation energy -665 kcal/mol

---

### Sr2VP2O9
Space group Cc (No. 9), 56 atoms in the conventional cell
Cell: a = 7.307 Å, b = 15.752 Å, c = 6.702 Å, β = 120.34 °
Sr ×4 at 0.0025 0.9597 0.2525
Sr ×4 at 0.5002 0.8757 0.2530
V ×4 at 0.7785 0.7554 0.0279
P ×4 at 0.9999 0.5780 0.2507
P ×4 at 0.5008 0.6643 0.2496
O ×4 at 0.8367 0.5232 0.2649
O ×4 at 0.1642 0.5248 0.2342
O ×4 at 0.1091 0.8925 0.9635
O ×4 at 0.8942 0.8920 0.5346
O ×4 at 0.1192 0.6365 0.4669
O ×4 at 0.8769 0.6373 0.0359
O ×4 at 0.8405 0.7768 0.7711
O ×4 at 0.1574 0.7745 0.7302
O ×4 at 0.9991 0.7923 0.2431
Volume 166.5 Å³ per formula unit, formation energy -982 kcal/mol

---

### Li6V3P8O29
Space group P1 (No. 1), 92 atoms in the conventional cell
Cell: a = 9.509 Å, b = 9.601 Å, c = 13.903 Å, α = 90.29 °, β = 90.30 °, γ = 119.44 °
Li: neighbours 3 to 4 O at 1.81–2.29 Å
V: neighbours 6 O at 1.76–2.05 Å
P: neighbours 4 O at 1.47–1.61 Å
O: neighbours 1 to 2 P at 1.47–1.61 Å, 0 to 3 Li at 1.81–2.29 Å, 0 to 1 V at 1.76–2.05 Å
Volume 552.6 Å³ per formula unit, formation energy -2685 kcal/mol

Ternary oxides from Cs2O and oxides of the pnictogens (±0.13 eV)

element: P, As, Sb
reaction: P2O5 + 3 Cs2O = 2 Cs3PO4, As2O5 + 3 Cs2O = 2 Cs3AsO4, Sb2O5 + 3 Cs2O = 2 Cs3SbO4
energy per formula unit of product (eV): -6.57, -5.85, -3.93
change in volume (%): -6.0, -1.1, 8.8

Ternary oxides from P2O5 and oxides of the 5d metals (±0.17 eV)

element: Hf, W, Pt
reaction: HfO2 + P2O5 ⟶ HfP2O7, WO2 + P2O5 ⟶ WP2O7, PtO2 + P2O5 ⟶ PtP2O7
reaction energy per formula unit formed (eV): -2.52, -0.66, -0.95

Crystal structures (±3 kJ/mol per atom)

Na3Co5O10
Space group Cm (No. 8), 36 atoms in the conventional cell
Cell: a = 4.849 Å, b = 14.088 Å, c = 5.670 Å, β = 106.83 °
Na ×2; neighbours 6 O at 2.33–2.44 Å
Na ×4; neighbours 6 O at 2.33–2.40 Å
Co ×2; neighbours 6 O at 1.88–1.90 Å
Co ×4; neighbours 6 O at 1.88–1.91 Å
Co ×4; neighbours 6 O at 1.89 Å
O ×2; neighbours 3 Co at 1.88 Å, 1 Na at 2.37 Å
O ×2; neighbours 3 Co at 1.88 Å, 1 Na at 2.44 Å
O ×4; neighbours 3 Co at 1.89 Å, 2 Na at 2.33–2.36 Å
O ×4; neighbours 3 Co at 1.89 Å, 2 Na at 2.33 Å
O ×4; neighbours 3 Co at 1.89 Å, 2 Na at 2.38 Å
O ×4; neighbours 3 Co at 1.89 Å, 2 Na at 2.39 Å
Volume 185.4 Å³ per formula unit, formation energy -2488 kJ/mol

---

SrMgMoO3
Space group Imm2 (No. 44), 12 atoms in the conventional cell
Cell: a = 3.135 Å, b = 4.195 Å, c = 11.171 Å
Sr ×2; neighbours 8 O at 2.59–2.69 Å
Mg ×2; neighbours 5 O at 1.97–2.10 Å
Mo ×2; neighbours 5 O at 2.09–2.22 Å
O ×2; neighbours 2 Mg at 2.04 Å, 2 Mo at 2.11 Å, 2 Sr at 2.69 Å
O ×2; neighbours 2 Mg at 2.10 Å, 2 Mo at 2.22 Å, 2 Sr at 2.59 Å
O ×2; neighbours 1 Mg at 1.97 Å, 1 Mo at 2.09 Å, 4 Sr at 2.62 Å
Volume 73.4 Å³ per formula unit, formation energy -1282 kJ/mol

Solid-state reactions, energies at 0 K

La2O3 + 2 BeO ⟶ Be2La2O5   0.10 ± 0.15 eV
CuO + Ag2O ⟶ Ag2CuO2   0.23 ± 0.08 eV
Ag2O + 3 Rb2O ⟶ 2 Rb3AgO2   −2.27 ± 0.2 eV
La2O3 + 3 V2O5 ⟶ 2 LaV3O9   −3.49 ± 0.4 eV
BaO + 4 TiO2 ⟶ BaTi4O9   −1.82 ± 0.2 eV
4 Cs2O + In2O3 ⟶ Cs8In2O7   −2.69 ± 0.3 eV